# Polymorphs of Ag7S2I2 (calculated, machine-learned potential, ±7 kJ/mol)

A) P1, 253.0 Å³ per formula unit, energy above the lowest 0.0 kJ/mol; a = 4.408 Å, b = 4.430 Å, c = 14.481 Å, α = 91.8 °, β = 98.4 °, γ = 114.6 °
   Ag: 0 to 4 I at 2.79–3.24 Å, 0 to 3 S at 2.46–3.24 Å
   S: 7 Ag at 2.46–3.24 Å
   I: 4 to 5 Ag at 2.79–3.24 Å
B) P-1, 249.9 Å³ per formula unit, energy above the lowest 53.8 kJ/mol; a = 4.027 Å, b = 4.218 Å, c = 15.719 Å, α = 85.8 °, β = 87.7 °, γ = 69.8 °
   Ag: 0 to 4 I at 2.78–3.62 Å, 0 to 3 S at 2.42–3.05 Å
   S: 6 Ag at 2.42–3.05 Å
   I: 7 Ag at 2.78–3.62 Å

* * *

# Polymorphs of AgAlO3 (±7 meV/atom)

A) Pnma, 51.4 Å³ per formula unit, relative energy 0 meV/atom
   Al: 5 O at 1.81–1.90 Å
   Ag: 4 O at 1.97 Å
   O: 1 Al at 1.88 Å, 2 Ag at 1.97 Å
   O: 3 Al at 1.81–1.90 Å

B) P6_3cm, 54.1 Å³ per formula unit, relative energy 245 meV/atom
   Al: 7 O at 1.89–2.29 Å
   Al: 4 O at 1.76–1.78 Å
   Ag: 5 O at 1.96–2.14 Å
   O: 1 Al at 1.89 Å, 3 Ag at 2.13 Å
   O: 1 Al at 1.78 Å, 3 Ag at 2.14 Å
   O: 2 Al at 1.94 Å, 1 Ag at 1.97 Å
   O: 3 Al at 1.76–2.29 Å, 1 Ag at 1.96 Å

C) Pm-3m, 51.1 Å³ per formula unit, relative energy 283 meV/atom
   Al: 6 O at 1.86 Å
   Ag: 12 O at 2.62 Å
   O: 2 Al at 1.86 Å, 4 Ag at 2.62 Å

* * *

# Polymorphs of AgAlS2

A) R3m, 72.4 Å³ per formula unit, relative energy 78 meV/atom; a = 3.497 Å, c = 20.522 Å
   Al (0.667, 0.333, 0.332): 6 S at 2.37–2.45 Å
   Ag (0.000, 0.000, 0.155): 4 S at 2.40–2.72 Å
   S (0.000, 0.000, 0.272): 3 Al at 2.37 Å, 1 Ag at 2.40 Å
   S (0.667, 0.333, 0.066): 3 Al at 2.45 Å, 3 Ag at 2.72 Å
B) I-42d, 83.5 Å³ per formula unit, relative energy 0 meV/atom; a = 5.702 Å, c = 10.280 Å
   Al (0.500, 0.500, 0.000): 4 S at 2.25 Å
   Ag (0.500, 0.000, 0.750): 4 S at 2.55 Å
   S (0.205, 0.250, 0.625): 2 Al at 2.25 Å, 2 Ag at 2.55 Å
C) P3m1, 72.1 Å³ per formula unit, relative energy 65 meV/atom; a = 3.497 Å, c = 6.808 Å
   Al (0.667, 0.333, 0.008): 6 S at 2.37–2.45 Å
   Ag (0.000, 0.000, 0.544): 4 S at 2.41–2.69 Å
   S (0.000, 0.000, 0.189): 3 Al at 2.37 Å, 1 Ag at 2.41 Å
   S (0.333, 0.667, 0.804): 3 Al at 2.45 Å, 3 Ag at 2.69 Å

* * *

# Polymorphs of AgAsO3 (±3 kJ/mol)

1) C2/c, 70.5 Å³ per formula unit, relative energy 22.2 kJ/mol; a = 10.768 Å, b = 10.546 Å, c = 5.038 Å, β = 99.9 °
   Ag: 4 to 6 O at 2.31–2.52 Å
   As: 4 O at 1.63–1.76 Å
   O: 1 to 2 As at 1.63–1.76 Å, 0 to 3 Ag at 2.31–2.52 Å

2) Pca2_1, 66.8 Å³ per formula unit, relative energy 8.0 kJ/mol; a = 19.442 Å, b = 6.557 Å, c = 12.570 Å
   Ag: 4 to 5 O at 2.23–2.74 Å
   As: 4 to 6 O at 1.65–1.84 Å
   O: 1 to 2 As at 1.65–1.84 Å, 0 to 3 Ag at 2.23–2.74 Å

3) R-3, 58.3 Å³ per formula unit, relative energy 0.0 kJ/mol; a = 4.876 Å, c = 16.989 Å
   Ag: 6 O at 2.35–2.65 Å
   As: 6 O at 1.82–1.84 Å, 3 As at 2.82 Å
   O: 2 As at 1.82–1.84 Å, 2 Ag at 2.35–2.65 Å

* * *

# Polymorphs of AgAsS2 (±0.6 kcal/mol)

A) R-3, 84.2 Å³ per formula unit, energy above the lowest 0.0 kcal/mol; a = 13.942 Å, c = 9.003 Å
   Ag: 5 S at 2.59–3.09 Å
   As: 3 S at 2.23–2.30 Å
   S: 1 to 2 As at 2.23–2.30 Å, 2 to 3 Ag at 2.59–3.09 Å
B) C2/c, 82.4 Å³ per formula unit, energy above the lowest 0.4 kcal/mol; a = 15.212 Å, b = 7.753 Å, c = 17.107 Å, β = 101.3 °
   Ag: 4 to 6 S at 2.51–3.22 Å
   As: 3 S at 2.23–2.35 Å
   S: 1 to 2 As at 2.23–2.35 Å, 1 to 4 Ag at 2.51–3.22 Å

* * *

# Polymorphs of AgAu (±7 meV/atom)

a) P-6m2, 33.3 Å³ per formula unit, relative energy 6 meV/atom; a = 2.855 Å, c = 4.722 Å
   Ag (0.667, 0.333, 0.000): 6 Ag at 2.85 Å, 6 Au at 2.88 Å
   Au (0.333, 0.667, 0.500): 6 Au at 2.85 Å, 6 Ag at 2.88 Å

b) R-3m, 33.3 Å³ per formula unit, relative energy 0 meV/atom; a = 2.863 Å, c = 14.061 Å
   Ag (0.000, 0.000, 0.000): 6 Ag at 2.86 Å, 6 Au at 2.87 Å
   Au (0.667, 0.333, 0.833): 6 Au at 2.86 Å, 6 Ag at 2.87 Å